# Relaxed crystal structures (calculated, ±0.05 eV per atom)

### NaTm
Space group P-6m2 (No. 187), 2 atoms in the conventional cell
Cell: a = 3.460 Å, c = 6.213 Å
Na ×1 at 0.6667 0.3333 0.0000; neighbours 6 Na at 3.46 Å, 6 Tm at 3.69 Å
Tm ×1 at 0.3333 0.6667 0.5000; neighbours 6 Tm at 3.46 Å, 6 Na at 3.69 Å
Volume 64.4 Å³ per formula unit, formation energy 0.59 eV per formula unit

### NaY3
Space group I4/mmm (No. 139), 8 atoms in the conventional cell
Cell: a = 4.927 Å, c = 10.722 Å
Na ×2 at 0.5000 0.5000 0.5000; neighbours 12 Y at 3.48–3.64 Å
Y ×4 at 0.5000 0.0000 0.7500; neighbours 8 Y at 3.48–3.64 Å, 4 Na at 3.64 Å
Y ×2 at 0.5000 0.5000 0.0000; neighbours 4 Na at 3.48 Å, 8 Y at 3.64 Å
Volume 130.1 Å³ per formula unit, formation energy 1.33 eV per formula unit

### NaY3
Space group Fm-3m (No. 225), 16 atoms in the conventional cell
Cell: a = 8.027 Å
Na ×4 at 0.0000 0.0000 0.0000; neighbours 14 Y at 3.48–4.01 Å
Y ×8 at 0.7500 0.7500 0.2500; neighbours 10 Y at 3.48–4.01 Å, 4 Na at 3.48 Å
Y ×4 at 0.0000 0.0000 0.5000; neighbours 8 Y at 3.48 Å, 6 Na at 4.01 Å
Volume 129.3 Å³ per formula unit, formation energy 1.32 eV per formula unit